Crystal structures of Fe10OF19 (computed, machine-learned potential, ±5 kcal/mol)

a) P1, 355.7 Å³ per formula unit, relative energy 5.1 kcal/mol; a = 4.673 Å, b = 5.695 Å, c = 13.523 Å, α = 81.2 °, β = 89.8 °, γ = 89.7 °
   Fe: 0 to 1 O at 1.80–2.04 Å, 5 to 6 F at 1.97–2.19 Å
   O: 3 Fe at 1.80–2.04 Å
   F: 3 Fe at 1.97–2.19 Å
b) Amm2, 355.3 Å³ per formula unit, relative energy 0.0 kcal/mol; a = 3.236 Å, b = 6.641 Å, c = 33.066 Å
   Fe: 4 to 6 F at 1.98–2.21 Å, 0 to 2 O at 1.91–1.96 Å
   O: 3 Fe at 1.91–1.96 Å
   F: 3 Fe at 1.98–2.21 Å
c) Amm2, 355.2 Å³ per formula unit, relative energy 0.9 kcal/mol; a = 3.239 Å, b = 33.201 Å, c = 6.606 Å
   Fe: 0 to 2 O at 1.92–1.99 Å, 4 to 6 F at 1.97–2.22 Å
   O: 3 Fe at 1.92–1.99 Å
   F: 3 Fe at 1.97–2.22 Å
d) Cm, 356.0 Å³ per formula unit, relative energy 4.4 kcal/mol; a = 6.588 Å, b = 6.628 Å, c = 16.304 Å, β = 90.2 °
   Fe: 5 to 6 F at 1.97–2.24 Å, 0 to 1 O at 1.80–2.02 Å
   O: 3 Fe at 1.80–2.02 Å
   F: 3 Fe at 1.97–2.24 Å
e) P1, 355.6 Å³ per formula unit, relative energy 4.5 kcal/mol; a = 4.673 Å, b = 8.013 Å, c = 9.896 Å, α = 73.7 °, β = 89.7 °, γ = 89.8 °
   Fe: 5 to 6 F at 1.97–2.22 Å, 0 to 1 O at 1.80–2.03 Å
   O: 3 Fe at 1.80–2.03 Å
   F: 3 Fe at 1.97–2.22 Å

* * *

Crystal structures of Fe11Ti9O30 (±30 kJ/mol)

1) P1, 514.9 Å³ per formula unit, energy above the lowest 90.4 kJ/mol; a = 5.089 Å, b = 5.454 Å, c = 21.001 Å, α = 85.5 °, β = 89.8 °, γ = 62.5 °
   Ti: 6 O at 1.81–2.20 Å, 0 to 1 Ti at 2.83 Å
   Fe: 6 O at 1.91–2.31 Å
   O: 1 to 2 Ti at 1.81–2.20 Å, 2 to 3 Fe at 1.91–2.31 Å

2) P1, 516.2 Å³ per formula unit, energy above the lowest 0.0 kJ/mol; a = 7.486 Å, b = 8.771 Å, c = 9.015 Å, α = 80.8 °, β = 71.7 °, γ = 66.8 °
   Ti: 6 O at 1.85–2.16 Å
   Fe: 6 O at 1.94–2.24 Å
   O: 1 to 2 Ti at 1.85–2.16 Å, 2 to 3 Fe at 1.94–2.24 Å

* * *

Crystal structures of Fe13Si2Sb2O28 (±7 kcal/mol)

A) P-1, 514.9 Å³ per formula unit, energy above the lowest 0.0 kcal/mol; a = 5.498 Å, b = 8.540 Å, c = 11.420 Å, α = 85.9 °, β = 78.4 °, γ = 78.8 °
   Fe: 5 to 6 O at 1.75–2.27 Å
   Si: 4 O at 1.62–1.64 Å
   Sb: 6 O at 1.95–2.13 Å
   O: 2 to 3 Fe at 1.75–2.27 Å, 0 to 1 Si at 1.62–1.64 Å, 0 to 1 Sb at 1.95–2.13 Å

B) P-1, 578.0 Å³ per formula unit, energy above the lowest 69.6 kcal/mol; a = 5.338 Å, b = 10.258 Å, c = 11.215 Å, α = 78.1 °, β = 80.8 °, γ = 75.5 °
   Fe: 4 to 6 O at 1.74–2.23 Å
   Si: 4 O at 1.62–1.66 Å
   Sb: 6 O at 1.91–2.07 Å
   O: 2 to 3 Fe at 1.74–2.23 Å, 0 to 1 Si at 1.62–1.66 Å, 0 to 1 Sb at 1.91–2.07 Å

* * *

Crystal structures of Fe13Ti11O36 (±7 meV/atom)

A) P1, 618.9 Å³ per formula unit, energy above the lowest 9 meV/atom
   Ti: 6 O at 1.84–2.11 Å, 0 to 1 Ti at 2.81–2.83 Å
   Fe: 6 O at 1.90–2.31 Å
   O: 1 to 2 Ti at 1.84–2.11 Å, 2 to 3 Fe at 1.90–2.31 Å

B) P1, 619.1 Å³ per formula unit, energy above the lowest 0 meV/atom
   Ti: 6 O at 1.84–2.21 Å
   Fe: 6 O at 1.92–2.23 Å
   O: 1 to 3 Ti at 1.84–2.21 Å, 1 to 3 Fe at 1.92–2.23 Å

C) P1, 618.3 Å³ per formula unit, energy above the lowest 11 meV/atom
   Ti: 6 O at 1.81–2.20 Å, 0 to 1 Ti at 2.82 Å
   Fe: 6 O at 1.91–2.31 Å
   O: 1 to 2 Ti at 1.81–2.20 Å, 2 to 3 Fe at 1.91–2.31 Å